Crystal structure (calculated, ±1.2 kcal/mol per atom)

Cd3H8S3O12
Space group P1 (No. 1), 52 atoms in the conventional cell
Cell: a = 8.600 Å, b = 8.632 Å, c = 9.849 Å, α = 98.79 °, β = 99.00 °, γ = 91.64 °
Cd ×1 at 0.5094 0.2653 0.9743; neighbours 5 O at 2.18–2.41 Å
Cd ×1 at 0.4922 0.7572 0.0252; neighbours 5 O at 2.16–2.42 Å
Cd ×1 at 0.7588 0.4919 0.5259; neighbours 5 O at 2.16–2.42 Å
Cd ×1 at 0.2652 0.5070 0.4734; neighbours 5 O at 2.18–2.40 Å
Cd ×1 at 0.9702 0.9758 0.2023; neighbours 4 O at 2.14–2.22 Å
Cd ×1 at 0.9764 0.9693 0.7020; neighbours 4 O at 2.14–2.22 Å
H ×1 at 0.6742 0.9699 0.6002
H ×1 at 0.3921 0.2180 0.4883
H ×1 at 0.2177 0.3924 0.9870
H ×1 at 0.0445 0.7037 0.0763
H ×1 at 0.3928 0.9169 0.6373; neighbours 1 H at 0.74 Å
H ×1 at 0.3471 0.9262 0.5687; neighbours 1 H at 0.74 Å
H ×1 at 0.9196 0.3517 0.0673
H ×1 at 0.9073 0.3968 0.1351
H ×1 at 0.2248 0.3885 0.9117
H ×1 at 0.9743 0.6752 0.1037
H ×1 at 0.7021 0.0400 0.5725
H ×1 at 0.3879 0.2251 0.4130
H ×1 at 0.2530 0.8909 0.3155
H ×1 at 0.9684 0.2707 0.7964
H ×1 at 0.2730 0.9692 0.2973
H ×1 at 0.8902 0.2503 0.8150
S ×1 at 0.4679 0.5190 0.2627; neighbours 4 O at 1.46–1.50 Å
S ×1 at 0.5207 0.4679 0.7631; neighbours 4 O at 1.46–1.50 Å
S ×1 at 0.7138 0.9551 0.9221; neighbours 4 O at 1.46–1.51 Å
S ×1 at 0.2344 0.9987 0.9879; neighbours 4 O at 1.47 Å
S ×1 at 0.9970 0.2336 0.4870; neighbours 4 O at 1.47 Å
S ×1 at 0.9565 0.7139 0.4226; neighbours 4 O at 1.46–1.51 Å
O ×1 at 0.4952 0.6724 0.2213; neighbours 1 S at 1.47 Å, 1 Cd at 2.16 Å
O ×1 at 0.4785 0.2989 0.7476; neighbours 1 S at 1.47 Å, 1 Cd at 2.27 Å
O ×1 at 0.2985 0.4754 0.2467; neighbours 1 S at 1.47 Å, 1 Cd at 2.27 Å
O ×1 at 0.6744 0.4968 0.7222; neighbours 1 S at 1.47 Å, 1 Cd at 2.16 Å
O ×1 at 0.5531 0.3976 0.1890; neighbours 1 S at 1.46 Å, 1 Cd at 2.21 Å
O ×1 at 0.5357 0.5249 0.9171; neighbours 1 S at 1.50 Å, 2 Cd at 2.19–2.41 Å
O ×1 at 0.5251 0.5345 0.4168; neighbours 1 S at 1.50 Å, 2 Cd at 2.19–2.40 Å
O ×1 at 0.3976 0.5515 0.6887; neighbours 1 S at 1.46 Å, 1 Cd at 2.22 Å
O ×1 at 0.5615 0.8795 0.8535; neighbours 1 S at 1.46 Å, 1 Cd at 2.27 Å
O ×1 at 0.3866 0.0820 0.0536; neighbours 1 S at 1.48 Å, 1 Cd at 2.18 Å
O ×1 at 0.0804 0.3854 0.5523; neighbours 1 S at 1.48 Å, 1 Cd at 2.18 Å
O ×1 at 0.8792 0.5629 0.3538; neighbours 1 S at 1.46 Å, 1 Cd at 2.27 Å
O ×1 at 0.1083 0.0591 0.0626; neighbours 1 S at 1.47 Å, 1 Cd at 2.14 Å
O ×1 at 0.8424 0.8962 0.8507; neighbours 1 S at 1.46 Å, 1 Cd at 2.15 Å
O ×1 at 0.8974 0.8429 0.3519; neighbours 1 S at 1.46 Å, 1 Cd at 2.15 Å
O ×1 at 0.0584 0.1083 0.5624; neighbours 1 S at 1.47 Å, 1 Cd at 2.14 Å
O ×1 at 0.7147 0.1267 0.9349; neighbours 1 S at 1.47 Å, 1 Cd at 2.21 Å
O ×1 at 0.2490 0.8299 0.9952; neighbours 1 S at 1.48 Å, 1 Cd at 2.19 Å
O ×1 at 0.8277 0.2481 0.4942; neighbours 1 S at 1.48 Å, 1 Cd at 2.19 Å
O ×1 at 0.1286 0.7135 0.4343; neighbours 1 S at 1.47 Å, 1 Cd at 2.21 Å
O ×1 at 0.7397 0.9098 0.0660; neighbours 1 S at 1.51 Å, 2 Cd at 2.22–2.42 Å
O ×1 at 0.1998 0.0257 0.8426; neighbours 1 S at 1.47 Å, 1 Cd at 2.18 Å
O ×1 at 0.0238 0.1991 0.3418; neighbours 1 S at 1.47 Å, 1 Cd at 2.18 Å
O ×1 at 0.9127 0.7389 0.5668; neighbours 1 S at 1.51 Å, 2 Cd at 2.22–2.42 Å
Volume 356.3 Å³ per formula unit, formation energy -639 kcal/mol